# Crystal structures of ZnCdS2 (calculated, from a machine-learned potential, ±7 meV/atom)

A) P-4m2, 88.2 Å³ per formula unit, energy above the lowest 0 meV/atom
   Zn: 4 S at 2.35 Å
   Cd: 4 S at 2.51 Å
   S: 2 Zn at 2.35 Å, 2 Cd at 2.51 Å

B) P3m1, 88.5 Å³ per formula unit, energy above the lowest 14 meV/atom
   Zn: 4 S at 2.33–2.39 Å
   Cd: 4 S at 2.48–2.51 Å
   S: 3 Zn at 2.39 Å, 1 Cd at 2.51 Å
   S: 1 Zn at 2.33 Å, 3 Cd at 2.48 Å

---

# Crystal structures of Zn2CdN2 (±0.8 kcal/mol)

1) P1, 87.2 Å³ per formula unit, relative energy 7.9 kcal/mol
   Zn: 2 to 4 N at 1.82–2.19 Å
   Cd: 2 to 4 N at 2.02–2.50 Å
   N: 3 to 4 Zn at 1.82–2.19 Å, 1 to 2 Cd at 2.02–2.50 Å
2) P-3m1, 60.5 Å³ per formula unit, relative energy 0.0 kcal/mol
   Zn: 4 N at 2.05–2.29 Å
   Cd: 6 N at 2.52 Å
   N: 4 Zn at 2.05–2.29 Å, 3 Cd at 2.52 Å

---

# Isostructural QZn2Cd, Q = La, Nd, Pm and Sm, Fm-3m (No. 225) (±5 kJ/mol per atom)

| compound | a (Å) | volume per formula unit (Å³) | Q–Zn distance (Å) | energy of formation (kJ/mol) |
| --- | --- | --- | --- | --- |
| LaZn2Cd | 6.989 | 85.4 | 3.03 | -132 |
| NdZn2Cd | 6.847 | 80.2 | 2.96 | -139 |
| PmZn2Cd | 6.821 | 79.3 | 2.95 | -138 |
| SmZn2Cd | 6.801 | 78.7 | 2.95 | -135 |

---

# Crystal structures of Ca2ZnCd (±7 meV/atom)

A) P4/mmm, 105.5 Å³ per formula unit, relative energy 0 meV/atom; a = 5.306 Å, c = 3.748 Å
   Ca (0.500, 0.000, 0.500): 4 Zn at 3.25 Å, 4 Cd at 3.25 Å, 6 Ca at 3.75 Å
   Zn (0.500, 0.500, 0.000): 8 Ca at 3.25 Å
   Cd (0.000, 0.000, 0.000): 8 Ca at 3.25 Å

B) Fm-3m, 105.5 Å³ per formula unit, relative energy 0 meV/atom; a = 7.500 Å
   Ca (0.750, 0.250, 0.750): 4 Cd at 3.25 Å, 4 Zn at 3.25 Å, 6 Ca at 3.75 Å
   Zn (0.500, 0.500, 0.500): 8 Ca at 3.25 Å
   Cd (0.500, 0.000, 0.500): 8 Ca at 3.25 Å

---

# Crystal structures of Zr3Cd (±3 kJ/mol)

a) Pm-3m, 86.7 Å³ per formula unit, energy above the lowest 0.0 kJ/mol; a = 4.426 Å
   Zr (0.000, 0.500, 0.500): 8 Zr at 3.13 Å, 4 Cd at 3.13 Å
   Cd (0.000, 0.000, 0.000): 12 Zr at 3.13 Å

b) I4/mmm, 87.1 Å³ per formula unit, energy above the lowest 3.7 kJ/mol; a = 4.367 Å, c = 9.137 Å
   Zr (0.500, 0.000, 0.750): 12 Zr at 3.09–4.37 Å, 4 Cd at 3.16 Å
   Zr (0.500, 0.500, 0.000): 4 Cd at 3.09 Å, 12 Zr at 3.16–4.37 Å
   Cd (0.000, 0.000, 0.000): 12 Zr at 3.09–3.16 Å

---

# Relaxed crystal structures (±0.05 eV per atom)

### CeNdSi2
Space group Pmc2_1 (No. 26), 8 atoms in the conventional cell
Cell: a = 3.922 Å, b = 5.875 Å, c = 8.192 Å
Ce ×2 at 0.0000 0.6352 0.6798; neighbours 7 Si at 3.05–3.22 Å, 6 Nd at 3.71–3.79 Å, 4 Ce at 3.92–4.39 Å
Nd ×2 at 0.5000 0.8645 0.3201; neighbours 7 Si at 3.05–3.21 Å, 6 Ce at 3.71–3.79 Å, 4 Nd at 3.92–4.39 Å
Si ×2 at 0.0000 0.1285 0.5348; neighbours 2 Si at 2.48 Å, 4 Nd at 3.05 Å, 3 Ce at 3.13–3.22 Å
Si ×2 at 0.5000 0.3693 0.4654; neighbours 2 Si at 2.48 Å, 4 Ce at 3.05 Å, 3 Nd at 3.14–3.21 Å
Volume 94.4 Å³ per formula unit, formation energy −3.29 eV per formula unit

### CeNdZn2
Space group Fm-3m (No. 225), 16 atoms in the conventional cell
Cell: a = 7.325 Å
Ce ×4 at 0.0000 0.0000 0.0000; neighbours 8 Zn at 3.17 Å, 6 Nd at 3.66 Å
Nd ×4 at 0.0000 0.0000 0.5000; neighbours 8 Zn at 3.17 Å, 6 Ce at 3.66 Å
Zn ×8 at 0.2500 0.2500 0.7500; neighbours 4 Nd at 3.17 Å, 4 Ce at 3.17 Å
Volume 98.3 Å³ per formula unit, formation energy −1.26 eV per formula unit

### Ce15Ni32
Space group F-43m (No. 216), 188 atoms in the conventional cell
Cell: a = 14.415 Å
Ce ×24 at 0.7500 0.2500 0.9842; neighbours 12 Ni at 2.79–3.20 Å, 8 Ce at 3.24–4.77 Å
Ce ×16 at 0.8722 0.8722 0.8722; neighbours 12 Ni at 2.90–3.03 Å, 7 Ce at 3.19–4.98 Å
Ce ×4 at 0.0000 0.0000 0.0000; neighbours 12 Ni at 2.99 Å, 4 Ce at 3.19 Å
Ce ×16 at 0.9009 0.4009 0.9009; neighbours 12 Ni at 2.76–3.56 Å, 6 Ce at 3.30–4.04 Å
Ni ×48 at 0.9343 0.6911 0.9343; neighbours 6 Ni at 2.49–2.68 Å, 5 Ce at 2.76–3.03 Å
Ni ×48 at 0.9375 0.1878 0.9375; neighbours 6 Ni at 2.54–2.57 Å, 6 Ce at 2.93–3.16 Å
Ni ×16 at 0.6885 0.1885 0.6885; neighbours 6 Ni at 2.51–2.57 Å, 6 Ce at 2.79–3.56 Å
Ni ×16 at 0.1881 0.6881 0.1881; neighbours 6 Ni at 2.49–2.52 Å, 6 Ce at 2.92–3.20 Å
Volume 748.8 Å³ per formula unit, formation energy −19.11 eV per formula unit

### Ce2Ni7
Space group P6_3/mmc (No. 194), 36 atoms in the conventional cell
Cell: a = 4.921 Å, c = 24.380 Å
Ce ×4 at 0.6667 0.3333 0.9696; neighbours 12 Ni at 2.80–3.16 Å, 10 Ce at 3.21–4.92 Å
Ce ×4 at 0.6667 0.3333 0.8248; neighbours 18 Ni at 2.85–3.29 Å, 8 Ce at 3.53–4.92 Å
Ni ×2 at 0.0000 0.0000 0.0000; neighbours 6 Ni at 2.52 Å, 6 Ce at 2.94 Å
Ni ×4 at 0.0000 0.0000 0.8325; neighbours 9 Ni at 2.46–2.84 Å, 3 Ce at 2.85 Å
Ni ×4 at 0.6667 0.3333 0.1672; neighbours 9 Ni at 2.45–2.84 Å, 3 Ce at 2.85 Å
Ni ×6 at 0.1667 0.3333 0.7500; neighbours 8 Ni at 2.46 Å, 4 Ce at 3.06 Å
Ni ×12 at 0.1668 0.3337 0.9147; neighbours 7 Ni at 2.45–2.52 Å, 5 Ce at 2.80–3.29 Å
Volume 127.8 Å³ per formula unit, formation energy −3.54 eV per formula unit

---

Ce2SiGe
Space group Pmc2_1 (No. 26), 8 atoms in the conventional cell
Cell: a = 3.979 Å, b = 5.891 Å, c = 8.218 Å
Ce ×2 at 0.0000 0.1316 0.6812
Ce ×2 at 0.5000 0.3647 0.3196
Si ×2 at 0.5000 0.8790 0.4633
Ge ×2 at 0.0000 0.6223 0.5359
Volume 96.3 Å³ per formula unit, formation energy -3.46 eV per formula unit

---

Ce12Sn5Ge3
Space group I4/mcm (No. 140), 80 atoms in the conventional cell
Cell: a = 12.114 Å, c = 15.970 Å
Ce ×8 at 0.1712 0.6712 0.0000
Ce ×8 at 0.0000 0.5000 0.1407
Ce ×32 at 0.0635 0.2009 0.1358
Sn ×4 at 0.5000 0.5000 0.5000
Sn ×16 at 0.1750 0.6750 0.2000
Ge ×4 at 0.5000 0.5000 0.7500
Ge ×8 at 0.6219 0.1219 0.0000
Volume 585.9 Å³ per formula unit, formation energy -16.42 eV per formula unit

---

CeTiGe3
Space group P6_3/mmc (No. 194), 10 atoms in the conventional cell
Cell: a = 6.226 Å, c = 5.838 Å
Ce ×2 at 0.3333 0.6667 0.7500
Ti ×2 at 0.0000 0.0000 0.0000
Ge ×6 at 0.1976 0.3952 0.2500
Volume 98.0 Å³ per formula unit, formation energy -3.80 eV per formula unit
Same arrangement of atoms: PrVGe3, NdCrGe3, PrCrGe3, CeCrGe3

---

Ce2Zn3Ge6
Space group Cmcm (No. 63), 44 atoms in the conventional cell
Cell: a = 5.917 Å, b = 24.513 Å, c = 5.916 Å
Ce ×4 at 0.0000 0.3932 0.2500
Ce ×4 at 0.5000 0.3936 0.7500
Zn ×8 at 0.7628 0.5000 0.5000
Zn ×4 at 0.5000 0.3388 0.2500
Ge ×16 at 0.7858 0.2988 0.5359
Ge ×4 at 0.0000 0.0587 0.7500
Ge ×4 at 0.5000 0.0685 0.2500
Volume 214.5 Å³ per formula unit, formation energy -5.45 eV per formula unit

---

CeZnGe
Space group P6_3/mmc (No. 194), 12 atoms in the conventional cell
Cell: a = 4.288 Å, c = 16.567 Å
Ce ×2 at 0.0000 0.0000 0.7500
Ce ×2 at 0.0000 0.0000 0.5000
Zn ×4 at 0.6667 0.3333 0.8572
Ge ×4 at 0.6667 0.3333 0.1165
Volume 66.0 Å³ per formula unit, formation energy -2.33 eV per formula unit
Same arrangement of atoms: SmZnGe, ErZnGe, GdZnGe, TmZnGe

---

Ce4H11
Space group I4/mmm (No. 139), 30 atoms in the conventional cell
Cell: a = 5.451 Å, c = 10.863 Å
Ce ×4 at 0.5000 0.0000 0.0000
Ce ×4 at 0.5000 0.5000 0.7575
H ×16 at 0.7638 0.7638 0.8785
H ×4 at 0.5000 0.0000 0.2500
H ×2 at 0.5000 0.5000 0.0000
Volume 161.4 Å³ per formula unit, formation energy -9.42 eV per formula unit

---

# Isostructural Ce3Q, Q = Zn, Cd and Hg, I4/mmm (No. 139) (±0.05 eV/atom)

compound  a (Å)  c (Å)  volume per formula unit (Å³)  Q–Ce distance (Å)  formation energy (eV/atom)
Ce3Zn     4.677  9.641  105.5                         3.31               −0.087
Ce3Cd     4.808  9.908  114.5                         3.40               −0.123
Ce3Hg     4.765  9.819  111.5                         3.37               −0.256